# Polymorphs of Na6MgBi2O8 (calculated, ±3 kcal/mol)

1) P1, 223.6 Å³ per formula unit, energy above the lowest 1.0 kcal/mol
   Na: 4 to 6 O at 2.20–2.86 Å
   Mg: 5 O at 2.02–2.19 Å
   Bi: 6 O at 2.07–2.82 Å
   O: 0 to 1 Mg at 2.02–2.19 Å, 1 to 2 Bi at 2.07–2.82 Å, 3 to 5 Na at 2.20–2.86 Å
2) P1, 224.9 Å³ per formula unit, energy above the lowest 0.0 kcal/mol
   Na: 5 to 6 O at 2.26–2.91 Å
   Mg: 4 O at 1.95–2.02 Å
   Bi: 6 O at 2.07–2.90 Å
   O: 0 to 1 Mg at 1.95–2.02 Å, 1 to 2 Bi at 2.07–2.90 Å, 3 to 5 Na at 2.26–2.91 Å